Relaxed crystal structures (calculated, from a machine-learned potential, ±1.2 kcal/mol per atom)

### Ca2Ga2H2SiO8
Space group I-42m (No. 121), 60 atoms in the conventional cell
Cell: a = 8.909 Å, c = 8.882 Å
Ca ×8 at 0.3600 0.3600 0.8574; neighbours 6 O at 2.29–2.44 Å
Ga ×8 at 0.5000 0.7561 0.5000; neighbours 4 O at 1.82–1.85 Å
Si ×4 at 0.5000 0.0000 0.2500; neighbours 4 O at 1.63 Å
H ×8 at 0.8149 0.8149 0.6586; neighbours 1 O at 0.96 Å
O ×8 at 0.6498 0.6498 0.5894; neighbours 2 Ga at 1.82 Å, 1 Ca at 2.38 Å
O ×16 at 0.6236 0.0867 0.1464; neighbours 1 Si at 1.63 Å, 1 Ga at 1.85 Å, 1 Ca at 2.44 Å
O ×8 at 0.1148 0.1148 0.6175; neighbours 1 H at 0.96 Å, 3 Ca at 2.29–2.33 Å
Volume 176.2 Å³ per formula unit, formation energy -906 kcal/mol

### MoWTe2SeS
Space group P3m1 (No. 156), 12 atoms in the conventional cell
Cell: a = 3.352 Å, c = 36.104 Å
Te ×1 at 0.0000 0.0000 0.7127; neighbours 3 W at 2.69 Å
Te ×1 at 0.3333 0.6667 0.4109; neighbours 3 Mo at 2.69 Å
Te ×1 at 0.3333 0.6667 0.5143; neighbours 3 Mo at 2.69 Å
Te ×1 at 0.0000 0.0000 0.6091; neighbours 3 W at 2.69 Å
Mo ×1 at 0.0000 0.0000 0.4626; neighbours 6 Te at 2.69 Å, 6 Mo at 3.35 Å
Mo ×1 at 0.3333 0.6667 0.2756; neighbours 6 Se at 2.54 Å
W ×1 at 0.0000 0.0000 0.1038; neighbours 6 S at 2.45 Å
W ×1 at 0.3333 0.6667 0.6610; neighbours 6 Te at 2.69 Å, 6 W at 3.35 Å
Se ×1 at 0.0000 0.0000 0.3210; neighbours 3 Mo at 2.54 Å
Se ×1 at 0.0000 0.0000 0.2301; neighbours 3 Mo at 2.54 Å
S ×1 at 0.3333 0.6667 0.0621; neighbours 3 W at 2.45 Å
S ×1 at 0.3333 0.6667 0.1456; neighbours 3 W at 2.45 Å
Volume 175.7 Å³ per formula unit, formation energy -62 kcal/mol

### Sr4MgFe4O10
Space group Cm (No. 8), 38 atoms in the conventional cell
Cell: a = 7.568 Å, b = 16.806 Å, c = 5.443 Å, β = 133.99 °
Sr ×4 at 0.2188 0.3523 0.4495; neighbours 9 O at 2.51–3.07 Å
Sr ×4 at 0.7035 0.6456 0.4342; neighbours 9 O at 2.48–3.07 Å
Mg ×2 at 0.0799 0.5000 0.7008; neighbours 4 O at 1.99–2.06 Å
Fe ×4 at 0.7182 0.2653 0.9498; neighbours 5 O at 1.91–1.99 Å
Fe ×2 at 0.8044 0.5000 0.9629; neighbours 4 O at 2.03–2.05 Å, 1 Fe at 2.60 Å
Fe ×2 at 0.3863 0.5000 0.3270; neighbours 4 O at 2.01–2.10 Å, 1 Fe at 2.60 Å
O ×4 at 0.4669 0.2515 0.9486; neighbours 2 Fe at 1.91 Å, 4 Sr at 2.57–2.69 Å
O ×4 at 0.9681 0.7471 0.4519; neighbours 2 Fe at 1.97 Å, 4 Sr at 2.53–2.58 Å
O ×4 at 0.7205 0.3837 0.9446; neighbours 2 Fe at 1.99–2.04 Å, 4 Sr at 2.73–2.80 Å
O ×4 at 0.2419 0.5937 0.0110; neighbours 1 Mg at 1.99 Å, 1 Fe at 2.01 Å, 4 Sr at 2.66–3.07 Å
O ×2 at 0.1591 0.5000 0.4184; neighbours 1 Mg at 2.00 Å, 2 Fe at 2.03–2.10 Å, 2 Sr at 2.51 Å
O ×2 at 0.7363 0.5000 0.5264; neighbours 2 Fe at 2.05 Å, 1 Mg at 2.06 Å, 2 Sr at 2.48 Å
Volume 249.0 Å³ per formula unit, formation energy -1023 kcal/mol